Relaxed crystal structure (calculated, ±0.7 kcal/mol per atom)

### Na3VO4
Space group Pbca (No. 61), 64 atoms in the conventional cell
Cell: a = 8.767 Å, b = 10.525 Å, c = 9.689 Å
Na ×8; neighbours 6 O at 2.26–2.76 Å
Na ×8; neighbours 6 O at 2.33–2.69 Å
Na ×8; neighbours 5 O at 2.35–2.97 Å
V ×8; neighbours 4 O at 1.71 Å
O ×8; neighbours 1 V at 1.71 Å, 5 Na at 2.32–2.97 Å
O ×8; neighbours 1 V at 1.71 Å, 4 Na at 2.26–2.60 Å
O ×8; neighbours 1 V at 1.72 Å, 4 Na at 2.31–2.48 Å
O ×8; neighbours 1 V at 1.71 Å, 4 Na at 2.35–2.76 Å
Volume 111.8 Å³ per formula unit, formation energy -420 kcal/mol